## Relaxed crystal structures (calculated, ±0.05 eV per atom)

HgPb2
Space group C2/m (No. 12), 6 atoms in the conventional cell
Cell: a = 5.941 Å, b = 3.436 Å, c = 8.062 Å, β = 90.34 °
Hg ×2 at 0.5000 0.5000 0.5000; neighbours 6 Pb at 3.27–3.29 Å
Pb ×4 at 0.3352 0.0000 0.1767; neighbours 3 Hg at 3.27–3.29 Å, 9 Pb at 3.43–3.47 Å
Volume 82.3 Å³ per formula unit, formation energy 0.08 eV per formula unit

---

Sm2HgPb
Space group Fm-3m (No. 225), 16 atoms in the conventional cell
Cell: a = 7.599 Å
Sm ×8 at 0.7500 0.7500 0.2500; neighbours 4 Hg at 3.29 Å, 4 Pb at 3.29 Å, 6 Sm at 3.80 Å
Hg ×4 at 0.0000 0.0000 0.5000; neighbours 8 Sm at 3.29 Å
Pb ×4 at 0.5000 0.5000 0.0000; neighbours 8 Sm at 3.29 Å
Volume 109.7 Å³ per formula unit, formation energy −2.80 eV per formula unit
Same arrangement of atoms: Yb2AgPb, Y2AuGa, LiSr2Cd, Lu2RuAl